## Relaxed crystal structures (computed, from a machine-learned potential, ±5 kJ/mol per atom)

KZn2P2O8
Space group P-1 (No. 2), 26 atoms in the conventional cell
Cell: a = 5.194 Å, b = 8.817 Å, c = 9.527 Å, α = 76.08 °, β = 76.96 °, γ = 73.12 °
K ×2 at 0.3067 0.2809 0.6869; neighbours 7 O at 2.69–3.23 Å
Zn ×2 at 0.1901 0.1123 0.1116; neighbours 4 O at 1.91–2.02 Å
Zn ×2 at 0.3745 0.3889 0.2341; neighbours 4 O at 1.90–1.97 Å
P ×2 at 0.1285 0.7400 0.6110; neighbours 4 O at 1.50–1.58 Å
P ×2 at 0.3356 0.7544 0.0512; neighbours 4 O at 1.52–1.57 Å
O ×2 at 0.4677 0.2371 0.1005; neighbours 1 P at 1.57 Å, 2 Zn at 1.95–2.02 Å
O ×2 at 0.4358 0.6950 0.5985; neighbours 1 P at 1.51 Å, 1 Zn at 1.94 Å, 1 K at 2.73 Å
O ×2 at 0.4397 0.5951 0.1502; neighbours 1 P at 1.52 Å, 1 Zn at 1.90 Å, 1 K at 2.81 Å
O ×2 at 0.0536 0.7707 0.4528; neighbours 1 P at 1.58 Å, 2 K at 2.72–3.23 Å
O ×2 at 0.0442 0.7748 0.0311; neighbours 1 P at 1.52 Å, 1 Zn at 1.93 Å, 1 K at 2.91 Å
O ×2 at 0.9906 0.4080 0.3289; neighbours 1 P at 1.54 Å, 1 Zn at 1.97 Å, 1 K at 2.72 Å
O ×2 at 0.0131 0.1196 0.3136; neighbours 1 P at 1.50 Å, 1 Zn at 1.94 Å
O ×2 at 0.3660 0.8886 0.1173; neighbours 1 P at 1.53 Å, 1 Zn at 1.91 Å, 1 K at 2.69 Å
Volume 199.8 Å³ per formula unit, formation energy -2761 kJ/mol

MgCu2Rh4S8
Space group F-43m (No. 216), 60 atoms in the conventional cell
Cell: a = 10.206 Å
Mg ×4 at 0.0000 0.0000 0.0000; neighbours 4 S at 2.20 Å
Cu ×4 at 0.0000 0.0000 0.5000; neighbours 4 S at 2.46 Å
Cu ×4 at 0.2500 0.2500 0.7500; neighbours 4 S at 2.22 Å
Rh ×16 at 0.1333 0.3667 0.3667; neighbours 6 S at 2.32–2.63 Å
S ×16 at 0.8607 0.8607 0.3607; neighbours 3 Rh at 2.32 Å, 1 Cu at 2.46 Å
S ×16 at 0.8757 0.1243 0.1243; neighbours 1 Mg at 2.20 Å, 1 Cu at 2.22 Å, 3 Rh at 2.63 Å
Volume 265.8 Å³ per formula unit, formation energy -454 kJ/mol

RbBiS2
Space group R-3m (No. 166), 12 atoms in the conventional cell
Cell: a = 4.119 Å, c = 22.851 Å
Rb ×3 at 0.3333 0.6667 0.1667; neighbours 6 S at 3.27 Å
Bi ×3 at 0.0000 0.0000 0.0000; neighbours 6 S at 2.84 Å
S ×6 at 0.6667 0.3333 0.0682; neighbours 3 Bi at 2.84 Å, 3 Rb at 3.27 Å
Volume 111.9 Å³ per formula unit, formation energy -308 kJ/mol

Fe2O3
Space group Ia-3 (No. 206), 80 atoms in the conventional cell
Cell: a = 9.339 Å
Fe ×24 at 0.4651 0.5000 0.7500; neighbours 6 O at 1.95–2.07 Å
Fe ×8 at 0.7500 0.7500 0.2500; neighbours 6 O at 2.01 Å
O ×48 at 0.3922 0.6567 0.6178; neighbours 4 Fe at 1.95–2.07 Å
Volume 50.9 Å³ per formula unit, formation energy -821 kJ/mol

CuDy3SnSe7
Space group P6_3 (No. 173), 24 atoms in the conventional cell
Cell: a = 10.121 Å, c = 6.359 Å
Dy ×6 at 0.1517 0.7933 0.8951; neighbours 8 Se at 2.82–3.69 Å
Cu ×2 at 0.0000 0.0000 0.4961; neighbours 3 Se at 2.35 Å
Sn ×2 at 0.6667 0.3333 0.8234; neighbours 4 Se at 2.50–2.52 Å
Se ×6 at 0.1171 0.8508 0.4609; neighbours 1 Cu at 2.35 Å, 4 Dy at 2.82–3.69 Å
Se ×6 at 0.4409 0.9218 0.1444; neighbours 1 Sn at 2.52 Å, 3 Dy at 2.95–3.25 Å
Se ×2 at 0.6667 0.3333 0.2159; neighbours 1 Sn at 2.50 Å, 3 Dy at 2.95 Å
Volume 282.1 Å³ per formula unit, formation energy -1765 kJ/mol

Lu2Fe3Si5
Space group P4/mnc (No. 128), 40 atoms in the conventional cell
Cell: a = 10.277 Å, c = 5.374 Å
Lu ×8 at 0.9302 0.7633 0.0000; neighbours 9 Si at 2.71–3.01 Å, 7 Fe at 3.03–3.47 Å, 4 Lu at 3.59–3.89 Å
Fe ×8 at 0.6231 0.6435 0.0000; neighbours 6 Si at 2.34–2.36 Å, 2 Fe at 2.75 Å, 5 Lu at 3.03–3.47 Å
Fe ×4 at 0.0000 0.5000 0.2500; neighbours 6 Si at 2.31–2.58 Å, 2 Fe at 2.69 Å, 4 Lu at 3.11 Å
Si ×8 at 0.8191 0.5240 0.0000; neighbours 4 Fe at 2.31–2.36 Å, 2 Si at 2.47 Å, 3 Lu at 2.71–2.86 Å
Si ×8 at 0.1776 0.6776 0.2500; neighbours 3 Fe at 2.34–2.58 Å, 2 Si at 2.47 Å, 4 Lu at 2.99–3.01 Å
Si ×4 at 0.5000 0.5000 0.2438; neighbours 4 Fe at 2.34 Å, 1 Si at 2.62 Å, 4 Lu at 2.89 Å
Volume 141.9 Å³ per formula unit, formation energy -614 kJ/mol

BaCrBiSnO6
Space group P1 (No. 1), 10 atoms in the conventional cell
Cell: a = 5.664 Å, b = 5.670 Å, c = 5.698 Å, α = 119.21 °, β = 90.47 °, γ = 119.92 °
Ba ×1 at 0.2526 0.4934 0.7399; neighbours 12 O at 2.65–3.12 Å
Cr ×1 at 0.0074 0.0004 0.0063; neighbours 6 O at 1.93–2.04 Å
Sn ×1 at 0.4944 0.9954 0.4880; neighbours 6 O at 2.00–2.12 Å
Bi ×1 at 0.7608 0.4191 0.1502; neighbours 6 O at 2.24–2.67 Å
O ×1 at 0.2137 0.4955 0.2417; neighbours 1 Cr at 2.02 Å, 1 Sn at 2.03 Å, 1 Bi at 2.39 Å, 2 Ba at 2.85 Å
O ×1 at 0.7625 0.5087 0.7933; neighbours 1 Cr at 2.00 Å, 1 Sn at 2.10 Å, 1 Bi at 2.32 Å, 2 Ba at 2.83–2.86 Å
O ×1 at 0.7328 0.0282 0.2299; neighbours 1 Sn at 2.02 Å, 1 Cr at 2.04 Å, 1 Bi at 2.40 Å, 2 Ba at 2.79–2.95 Å
O ×1 at 0.2972 0.0334 0.8066; neighbours 1 Cr at 1.99 Å, 1 Sn at 2.12 Å, 1 Bi at 2.35 Å, 2 Ba at 2.77–2.94 Å
O ×1 at 0.2138 0.9990 0.2768; neighbours 1 Cr at 1.93 Å, 1 Sn at 2.00 Å, 2 Ba at 2.65–3.12 Å, 1 Bi at 2.67 Å
O ×1 at 0.7648 0.0269 0.7674; neighbours 1 Cr at 2.03 Å, 1 Sn at 2.08 Å, 1 Bi at 2.24 Å, 2 Ba at 2.79–2.89 Å
Volume 130.5 Å³ per formula unit, formation energy -2067 kJ/mol

K4Sb2O5
Space group Amm2 (No. 38), 22 atoms in the conventional cell
Cell: a = 6.326 Å, b = 3.867 Å, c = 18.199 Å
K ×2 at 0.5000 0.0000 0.0987; neighbours 5 O at 2.67–2.76 Å
K ×2 at 0.0000 0.5000 0.4025; neighbours 6 O at 2.78–3.29 Å
K ×2 at 0.5000 0.5000 0.2625; neighbours 7 O at 2.65–3.45 Å
K ×2 at 0.0000 0.0000 0.2366; neighbours 6 O at 2.63–2.86 Å
Sb ×2 at 0.5000 0.0000 0.4142; neighbours 4 O at 1.90–2.05 Å
Sb ×2 at 0.0000 0.5000 0.0824; neighbours 2 O at 1.92 Å
O ×4 at 0.7295 0.0000 0.3465; neighbours 1 Sb at 1.90 Å, 5 K at 2.63–2.86 Å
O ×4 at 0.7719 0.5000 0.1518; neighbours 1 Sb at 1.92 Å, 5 K at 2.65–2.86 Å
O ×2 at 0.5000 0.5000 0.4521; neighbours 2 Sb at 2.05 Å, 4 K at 2.67–3.45 Å
Volume 222.6 Å³ per formula unit, formation energy -1699 kJ/mol

* * *

## KLiBaZnF6 polymorphs (±1.5 kcal/mol)

a) R3m, 128.6 Å³ per formula unit, energy above the lowest 0.7 kcal/mol; a = 5.656 Å, c = 69.630 Å
   K: 12 F at 2.76–2.98 Å
   Ba: 12 F at 2.71–2.89 Å
   Li: 6 F at 1.93–2.07 Å
   Zn: 6 F at 1.97–2.05 Å
   F: 0 to 2 Li at 1.93–2.07 Å, 0 to 2 Zn at 1.97–2.05 Å, 1 to 3 Ba at 2.71–2.89 Å, 1 to 3 K at 2.76–2.98 Å
b) F-43m, 128.2 Å³ per formula unit, energy above the lowest 0.0 kcal/mol; a = 8.004 Å
   K: 12 F at 2.83 Å
   Ba: 12 F at 2.83 Å
   Li: 6 F at 2.00 Å
   Zn: 6 F at 2.00 Å
   F: 1 Li at 2.00 Å, 1 Zn at 2.00 Å, 2 Ba at 2.83 Å, 2 K at 2.83 Å

* * *

## K2MgZn4H2P4O16 polymorphs (±7 meV/atom)

1) P1, 436.7 Å³ per formula unit, energy above the lowest 9 meV/atom; a = 5.265 Å, b = 8.880 Å, c = 10.157 Å, α = 72.5 °, β = 89.0 °, γ = 75.1 °
   K: 6 O at 2.65–3.48 Å
   Mg: 1 O at 2.10 Å
   Zn: 4 O at 1.89–2.01 Å
   P: 4 O at 1.50–1.59 Å
   H: 1 O at 0.98 Å
   O: 1 P at 1.50–1.59 Å, 0 to 2 Zn at 1.89–2.01 Å, 0 to 2 K at 2.65–3.48 Å, 0 to 1 Mg at 2.10 Å, 0 to 1 H at 0.98 Å
2) P-1, 409.0 Å³ per formula unit, energy above the lowest 3 meV/atom; a = 5.356 Å, b = 8.911 Å, c = 9.266 Å, α = 77.2 °, β = 78.1 °, γ = 73.7 °
   K: 9 O at 2.66–3.52 Å
   Zn: 4 O at 1.91–2.03 Å
   P: 4 O at 1.51–1.59 Å
   H: 1 O at 0.98 Å
   O: 1 P at 1.51–1.59 Å, 0 to 2 Zn at 1.91–2.03 Å, 0 to 2 K at 2.66–3.52 Å, 0 to 1 H at 0.98 Å
3) P-1, 403.7 Å³ per formula unit, energy above the lowest 0 meV/atom; a = 5.273 Å, b = 9.024 Å, c = 9.217 Å, α = 98.4 °, β = 100.8 °, γ = 106.5 °
   K: 8 O at 2.68–3.32 Å
   Zn: 4 O at 1.93–2.06 Å
   P: 4 O at 1.52–1.58 Å
   H: 1 O at 0.99 Å
   O: 1 P at 1.52–1.58 Å, 0 to 2 Zn at 1.93–2.06 Å, 0 to 2 K at 2.68–3.32 Å, 0 to 1 H at 0.99 Å

* * *

## Relaxed crystal structures (±0.05 eV per atom)

KNaMg3Zn2Si12O30
Space group C2 (No. 5), 196 atoms in the conventional cell
Cell: a = 17.541 Å, b = 10.129 Å, c = 14.245 Å, β = 90.02 °
K ×2 at 0.0000 0.0008 0.0000; neighbours 12 O at 2.96–3.15 Å
K ×2 at 0.0000 0.0002 0.5000; neighbours 12 O at 2.97–3.13 Å
Na ×4 at 0.1663 0.5002 0.2502; neighbours 9 O at 2.39–2.98 Å
Mg ×4 at 0.1664 0.4997 0.9965; neighbours 6 O at 2.05–2.10 Å
Mg ×4 at 0.1666 0.5000 0.5033; neighbours 6 O at 2.05–2.10 Å
Mg ×4 at 0.2483 0.7514 0.0002; neighbours 4 O at 1.93–1.96 Å
Zn ×2 at 0.0000 0.4984 0.0000; neighbours 4 O at 1.93–1.96 Å
Zn ×4 at 0.2495 0.7505 0.4999; neighbours 4 O at 1.94–1.97 Å
Zn ×2 at 0.0000 0.4988 0.5000; neighbours 4 O at 1.94–1.97 Å
Si ×4 at 0.8797 0.2329 0.1402; neighbours 4 O at 1.58–1.64 Å
Si ×4 at 0.6770 0.5636 0.1400; neighbours 4 O at 1.58–1.64 Å
Si ×4 at 0.9437 0.7040 0.1403; neighbours 4 O at 1.58–1.63 Å
Si ×4 at 0.8799 0.2325 0.3598; neighbours 4 O at 1.58–1.63 Å
Si ×4 at 0.6764 0.5639 0.3597; neighbours 4 O at 1.58–1.63 Å
Si ×4 at 0.9438 0.7037 0.3599; neighbours 4 O at 1.58–1.63 Å
Si ×4 at 0.1178 0.7664 0.3604; neighbours 4 O at 1.59–1.63 Å
Si ×4 at 0.3241 0.4402 0.3604; neighbours 4 O at 1.59–1.63 Å
Si ×4 at 0.0580 0.2936 0.3601; neighbours 4 O at 1.59–1.63 Å
Si ×4 at 0.1176 0.7659 0.1397; neighbours 4 O at 1.58–1.63 Å
Si ×4 at 0.3235 0.4405 0.1399; neighbours 4 O at 1.58–1.63 Å
Si ×4 at 0.0580 0.2929 0.1397; neighbours 4 O at 1.59–1.63 Å
O ×4 at 0.9704 0.2509 0.1220; neighbours 2 Si at 1.61 Å, 1 K at 3.12 Å
O ×4 at 0.6420 0.4176 0.1210; neighbours 2 Si at 1.62 Å, 1 K at 3.14 Å
O ×4 at 0.8878 0.8289 0.1215; neighbours 2 Si at 1.62 Å, 1 K at 3.15 Å
O ×4 at 0.9705 0.2514 0.3780; neighbours 2 Si at 1.61 Å, 1 K at 3.12 Å
O ×4 at 0.6407 0.4186 0.3782; neighbours 2 Si at 1.61 Å, 1 K at 3.13 Å
O ×4 at 0.8889 0.8298 0.3782; neighbours 2 Si at 1.61 Å, 1 K at 3.13 Å
O ×4 at 0.0285 0.7578 0.3887; neighbours 2 Si at 1.62 Å, 1 K at 2.97 Å
O ×4 at 0.3645 0.5785 0.3884; neighbours 2 Si at 1.62 Å, 1 K at 2.97 Å
O ×4 at 0.1071 0.1640 0.3883; neighbours 2 Si at 1.62 Å, 1 K at 2.97 Å
O ×4 at 0.0281 0.7598 0.1120; neighbours 2 Si at 1.62 Å, 1 K at 2.96 Å
O ×4 at 0.3642 0.5785 0.1119; neighbours 2 Si at 1.62–1.64 Å, 1 K at 2.97 Å
O ×4 at 0.1071 0.1632 0.1117; neighbours 2 Si at 1.62–1.64 Å, 1 K at 2.96 Å
O ×4 at 0.8289 0.3250 0.0763; neighbours 1 Si at 1.58 Å, 2 Mg at 1.93–2.05 Å
O ×4 at 0.7484 0.5944 0.0762; neighbours 1 Si at 1.58 Å, 2 Mg at 1.93–2.06 Å
O ×4 at 0.9226 0.5812 0.0767; neighbours 1 Si at 1.58 Å, 1 Zn at 1.93 Å, 1 Mg at 2.05 Å
O ×4 at 0.8296 0.3262 0.4235; neighbours 1 Si at 1.58 Å, 1 Zn at 1.94 Å, 1 Mg at 2.05 Å
O ×4 at 0.7484 0.5928 0.4234; neighbours 1 Si at 1.58 Å, 1 Zn at 1.94 Å, 1 Mg at 2.05 Å
O ×4 at 0.9222 0.5812 0.4234; neighbours 1 Si at 1.58 Å, 1 Zn at 1.94 Å, 1 Mg at 2.05 Å
O ×4 at 0.1709 0.6706 0.4196; neighbours 1 Si at 1.59 Å, 1 Zn at 1.97 Å, 1 Mg at 2.10 Å, 1 Na at 2.97 Å
O ×4 at 0.2498 0.4083 0.4199; neighbours 1 Si at 1.59 Å, 1 Zn at 1.97 Å, 1 Mg at 2.10 Å, 1 Na at 2.97 Å
O ×4 at 0.0792 0.4212 0.4195; neighbours 1 Si at 1.59 Å, 1 Zn at 1.97 Å, 1 Mg at 2.10 Å, 1 Na at 2.97 Å
O ×4 at 0.1704 0.6708 0.0800; neighbours 1 Si at 1.58 Å, 2 Mg at 1.96–2.10 Å, 1 Na at 2.98 Å
O ×4 at 0.2498 0.4079 0.0801; neighbours 1 Si at 1.58 Å, 2 Mg at 1.96–2.10 Å, 1 Na at 2.98 Å
O ×4 at 0.0792 0.4202 0.0800; neighbours 1 Si at 1.59 Å, 1 Zn at 1.96 Å, 1 Mg at 2.10 Å, 1 Na at 2.98 Å
O ×4 at 0.8617 0.2520 0.2501; neighbours 2 Si at 1.61 Å
O ×4 at 0.6952 0.5809 0.2500; neighbours 2 Si at 1.61 Å
O ×4 at 0.9433 0.6673 0.2501; neighbours 2 Si at 1.61 Å
O ×4 at 0.1263 0.7258 0.2501; neighbours 2 Si at 1.63 Å, 1 Na at 2.39 Å
O ×4 at 0.2992 0.4473 0.2503; neighbours 2 Si at 1.63 Å, 1 Na at 2.39 Å
O ×4 at 0.0740 0.3269 0.2499; neighbours 2 Si at 1.63 Å, 1 Na at 2.39 Å
Volume 632.8 Å³ per formula unit, formation energy -149.51 eV per formula unit

---

Eu2InTiO6
Space group Fm-3m (No. 225), 40 atoms in the conventional cell
Cell: a = 7.954 Å
Eu ×8 at 0.7500 0.2500 0.2500; neighbours 12 O at 2.81 Å
Ti ×4 at 0.0000 0.0000 0.0000; neighbours 6 O at 1.91 Å
In ×4 at 0.0000 0.0000 0.5000; neighbours 6 O at 2.07 Å
O ×24 at 0.7597 0.0000 0.0000; neighbours 1 Ti at 1.91 Å, 1 In at 2.07 Å, 4 Eu at 2.81 Å
Volume 125.8 Å³ per formula unit, formation energy -28.99 eV per formula unit

---

Ta4Ni2C
Space group Fd-3m (No. 227), 112 atoms in the conventional cell, origin choice 2
Cell: a = 11.605 Å
Ta ×16 at 0.0000 0.0000 0.5000; neighbours 6 Ni at 2.49 Å, 12 Ta at 3.02–4.10 Å
Ta ×48 at 0.4411 0.6250 0.1250; neighbours 2 C at 2.16 Å, 4 Ni at 2.79–3.04 Å, 10 Ta at 3.02–3.10 Å
Ni ×32 at 0.2052 0.2052 0.7052; neighbours 9 Ta at 2.49–3.04 Å, 3 Ni at 2.63 Å
C ×16 at 0.5000 0.5000 0.0000; neighbours 6 Ta at 2.16 Å
Volume 97.7 Å³ per formula unit, formation energy -3.45 eV per formula unit

---

K2ThMo3O12
Space group C2/c (No. 15), 72 atoms in the conventional cell
Cell: a = 17.594 Å, b = 12.005 Å, c = 5.353 Å, β = 106.01 °
K ×8 at 0.3331 0.3774 0.0781; neighbours 8 O at 2.68–2.91 Å
Th ×4 at 0.0000 0.6271 0.2500; neighbours 8 O at 2.32–2.51 Å
Mo ×8 at 0.1565 0.6114 0.9001; neighbours 4 O at 1.71–1.89 Å
Mo ×4 at 0.0000 0.1435 0.2500; neighbours 4 O at 1.72–1.82 Å
O ×8 at 0.5736 0.5600 0.4374; neighbours 1 Mo at 1.72 Å, 2 K at 2.75 Å
O ×8 at 0.0437 0.7717 0.5427; neighbours 1 Mo at 1.82 Å, 1 Th at 2.32 Å, 1 K at 2.74 Å
O ×8 at 0.9258 0.4623 0.3485; neighbours 1 Mo at 1.89 Å, 2 Th at 2.44–2.51 Å
O ×8 at 0.2248 0.4714 0.6143; neighbours 1 Mo at 1.73 Å, 2 K at 2.68–2.91 Å
O ×8 at 0.8911 0.6904 0.4006; neighbours 1 Mo at 1.80 Å, 1 Th at 2.40 Å, 1 K at 2.85 Å
O ×8 at 0.7931 0.3003 0.2489; neighbours 1 Mo at 1.71 Å, 2 K at 2.73–2.79 Å
Volume 271.7 Å³ per formula unit, formation energy -44.94 eV per formula unit

* * *

## KMg14Zn polymorphs (±10 kJ/mol)

1) P-6m2, 380.2 Å³ per formula unit, relative energy 11.4 kJ/mol; a = 6.477 Å, c = 10.463 Å
   K: 12 Mg at 3.24–3.38 Å
   Mg: 10 to 12 Mg at 3.07–3.36 Å, 0 to 2 Zn at 3.06–3.24 Å, 0 to 2 K at 3.24–3.38 Å
   Zn: 12 Mg at 3.06–3.24 Å
2) Amm2, 380.2 Å³ per formula unit, relative energy 0.0 kJ/mol; a = 10.455 Å, b = 6.422 Å, c = 11.323 Å
   K: 2 Zn at 3.22 Å, 10 Mg at 3.23–3.34 Å
   Mg: 8 to 12 Mg at 3.10–3.35 Å, 0 to 1 Zn at 2.98–3.23 Å, 0 to 2 K at 3.23–3.34 Å
   Zn: 8 Mg at 2.98–3.23 Å, 2 K at 3.22 Å